## Reaction energies between solids at 0 K (computed)

2 RbI + BeS -> Rb2S + BeI2
Formation energies (kcal/mol): RbI -79.7; BeS -61.6; Rb2S -83.8; BeI2 -50.2.
ΔE = 1×(-83.8) + 1×(-50.2) − 2×(-79.7) − 1×(-61.6) ≈ 87 ± 3 kcal/mol

Cs2S + MgCl2 -> 2 CsCl + MgS
Formation energies (kcal/mol): Cs2S -86; MgCl2 -154; CsCl -106; MgS -81.
ΔE = 2×(-106) + 1×(-81) − 1×(-86) − 1×(-154) = -53 ± 3 kcal/mol

3 CaF2 + 2 AlI3 -> 3 CaI2 + 2 AlF3
Formation energies (kcal/mol): CaF2 -294.6; AlI3 -72.4; CaI2 -128.4; AlF3 -362.1.
ΔE = 3×(-128.4) + 2×(-362.1) − 3×(-294.6) − 2×(-72.4) ≈ -81 ± 3 kcal/mol

LiBr + CsCl -> LiCl + CsBr
Formation energies (kcal/mol): LiBr -82.4; CsCl -106.1; LiCl -98.0; CsBr -95.6.
ΔE = 1×(-98.0) + 1×(-95.6) − 1×(-82.4) − 1×(-106.1) ≈ -5 ± 0.7 kcal/mol

2 KF + SrI2 -> 2 KI + SrF2
Formation energies (kcal/mol): KF -136; SrI2 -136; KI -79; SrF2 -294.
ΔE = 2×(-79) + 1×(-294) − 2×(-136) − 1×(-136) = -44 ± 1.2 kcal/mol

Rb2O + CaSe -> Rb2Se + CaO
Formation energies (kcal/mol): Rb2O -77; CaSe -107; Rb2Se -86; CaO -152.
ΔE = 1×(-86) + 1×(-152) − 1×(-77) − 1×(-107) = -54 ± 3 kcal/mol

Cd3N2 + Nd2S3 -> 3 CdS + 2 NdN
Formation energies (kcal/mol): Cd3N2 54.6; Nd2S3 -279.2; CdS -36.9; NdN -72.8.
ΔE = 3×(-36.9) + 2×(-72.8) − 1×(54.6) − 1×(-279.2) ≈ -32 ± 8 kcal/mol

3 ZnO + 2 ScBr3 -> 3 ZnBr2 + Sc2O3
Formation energies (kcal/mol): ZnO -84.2; ScBr3 -169.9; ZnBr2 -76.6; Sc2O3 -459.5.
ΔE = 3×(-76.6) + 1×(-459.5) − 3×(-84.2) − 2×(-169.9) ≈ -97 ± 5 kcal/mol

3 CaF2 + 2 LuBr3 -> 3 CaBr2 + 2 LuF3
Formation energies (kcal/mol): CaF2 -294.6; LuBr3 -183.6; CaBr2 -160.6; LuF3 -402.3.
ΔE = 3×(-160.6) + 2×(-402.3) − 3×(-294.6) − 2×(-183.6) ≈ -35 ± 3 kcal/mol

2 ZnF2 + HfO2 -> 2 ZnO + HfF4
Formation energies (kcal/mol): ZnF2 -184.6; HfO2 -268.2; ZnO -84.2; HfF4 -463.9.
ΔE = 2×(-84.2) + 1×(-463.9) − 2×(-184.6) − 1×(-268.2) ≈ 5 ± 3 kcal/mol

---

ZnCl2 + CdTe = ZnTe + CdCl2   11 ± 14 kJ/mol
BeI2 + BaBr2 = BeBr2 + BaI2   -7 ± 4 kJ/mol
Ca3N2 + 3 ZnSe = 3 CaSe + Zn3N2   -422 ± 40 kJ/mol
3 SrF2 + 2 YN = Sr3N2 + 2 YF3   685 ± 40 kJ/mol
3 CdBr2 + 2 YI3 = 3 CdI2 + 2 YBr3   -106 ± 12 kJ/mol
2 La2Se3 + 3 ZrF4 = 4 LaF3 + 3 ZrSe2   -241 ± 70 kJ/mol
4 CsCl + HfSe2 = 2 Cs2Se + HfCl4   469 ± 30 kJ/mol
2 Al2Se3 + Zr3N4 = 4 AlN + 3 ZrSe2   -425 ± 60 kJ/mol

---

Li2S + BeI2 = 2 LiI + BeS   -145 ± 13 kJ/mol
2 KCl + MgI2 = 2 KI + MgCl2   -60 ± 5 kJ/mol
Na2S + ZnSe = Na2Se + ZnS   -19 ± 14 kJ/mol
6 RbCl + Sc2Se3 = 3 Rb2Se + 2 ScCl3   580 ± 50 kJ/mol
3 Ag2Te + 2 GdCl3 = 6 AgCl + Gd2Te3   575 ± 50 kJ/mol
3 K2Te + 2 NdCl3 = 6 KCl + Nd2Te3   -348 ± 50 kJ/mol
3 BeO + 2 LaCl3 = 3 BeCl2 + La2O3   689 ± 20 kJ/mol
2 GaI3 + Nd2Se3 = Ga2Se3 + 2 NdI3   -32 ± 40 kJ/mol

---

6 KI + Nd2S3 ⟶ 3 K2S + 2 NdI3   207 ± 9 kcal/mol
3 ZnO + 2 ScI3 ⟶ 3 ZnI2 + Sc2O3   -123 ± 5 kcal/mol
3 MgCl2 + Nd2Te3 ⟶ 3 MgTe + 2 NdCl3   15 ± 10 kcal/mol
3 ZnI2 + Nd2Te3 ⟶ 3 ZnTe + 2 NdI3   -14 ± 10 kcal/mol
Al2O3 + Y2Te3 ⟶ Al2Te3 + Y2O3   72 ± 7 kcal/mol
LaI3 + LuN ⟶ LaN + LuI3   55 ± 5 kcal/mol
Be3N2 + 3 SrTe ⟶ 3 BeTe + Sr3N2   278 ± 9 kcal/mol
2 Ca3N2 + 3 HfO2 ⟶ 6 CaO + Hf3N4   -197 ± 15 kcal/mol
2 CsCl + MgSe ⟶ Cs2Se + MgCl2   39 ± 4 kcal/mol
2 K2Te + ZrCl4 ⟶ 4 KCl + ZrTe2   -88 ± 8 kcal/mol